Q2Se3, Q = Pm, Sm, Gd, Tb and Dy, space group Pnma (No. 62) (calculated, machine-learned potential, ±3 kJ/mol per atom)

- Pm2Se3: a 11.288 Å, b 4.108 Å, c 10.969 Å, Q–Se distance 2.91 Å, formation energy from the elements -1078 kJ/mol
- Sm2Se3: a 11.224 Å, b 4.085 Å, c 10.957 Å, Q–Se distance 2.90 Å, formation energy from the elements -1050 kJ/mol
- Gd2Se3: a 11.134 Å, b 4.034 Å, c 10.889 Å, Q–Se distance 2.88 Å, formation energy from the elements -1044 kJ/mol
- Tb2Se3: a 11.081 Å, b 4.011 Å, c 10.867 Å, Q–Se distance 2.87 Å, formation energy from the elements -1045 kJ/mol
- Dy2Se3: a 11.043 Å, b 4.004 Å, c 10.882 Å, Q–Se distance 2.86 Å, formation energy from the elements -1047 kJ/mol

* * *

Crystal structures (±0.03 eV/atom)

### MnSeO4
Space group Pnma (No. 62), 24 atoms in the conventional cell
Cell: a = 9.233 Å, b = 6.974 Å, c = 4.950 Å
Mn ×4 at 0.0000 0.5000 0.0000
Se ×4 at 0.1816 0.2500 0.5155
O ×8 at 0.3733 0.9460 0.1594
O ×4 at 0.1250 0.2500 0.2002
O ×4 at 0.3603 0.2500 0.5397
Volume 79.7 Å³ per formula unit, formation energy -1.351 eV/atom

---

### CoCu3HgSe4
Space group P-43m (No. 215), 9 atoms in the conventional cell
Cell: a = 5.741 Å
Co ×1 at 0.5000 0.5000 0.5000
Cu ×3 at 0.5000 0.0000 0.5000
Hg ×1 at 0.0000 0.0000 0.0000
Se ×4 at 0.7373 0.7373 0.7373
Volume 189.2 Å³ per formula unit, formation energy -0.154 eV/atom
Same arrangement of atoms: TlCdCu3Se4, MgCu3NiSe4, CaCu3YSe4, Cu3NiPbSe4

* * *

Ag2Se with selenides of the lanthanides (±40 kJ/mol)

element  reaction                       reaction energy per formula unit formed (kJ/mol)
La       5 La2Se3 + Ag2Se ⟶ 2 AgLa5Se8  2
Ce       5 Ce2Se3 + Ag2Se ⟶ 2 AgCe5Se8  -2
Pr       5 Pr2Se3 + Ag2Se ⟶ 2 AgPr5Se8  -2
Nd       5 Nd2Se3 + Ag2Se ⟶ 2 AgNd5Se8  -3
Sm       5 Sm2Se3 + Ag2Se ⟶ 2 AgSm5Se8  20
Gd       5 Gd2Se3 + Ag2Se ⟶ 2 AgGd5Se8  26

* * *

Sm2Se3 with selenides of the alkali metals (±12 kJ/mol)

element  reaction                    reaction energy per formula unit formed (kJ/mol)
Li       Li2Se + Sm2Se3 → 2 LiSmSe2  1
Na       Na2Se + Sm2Se3 → 2 NaSmSe2  -43
K        K2Se + Sm2Se3 → 2 KSmSe2    -64
Rb       Rb2Se + Sm2Se3 → 2 RbSmSe2  -65

* * *

NiSe with selenides of the alkali metals (±6 kcal/mol)

element	reaction	reaction energy per formula unit formed (kcal/mol)	change in volume (%)
K	K2Se + 3 NiSe -> K2Ni3Se4	-14	-0.7
Rb	Rb2Se + 3 NiSe -> Rb2Ni3Se4	-21	-2.0
Cs	Cs2Se + 3 NiSe -> Cs2Ni3Se4	-26	4.8

* * *

Al2Se3 with selenides of the alkaline earth metals (±20 kJ/mol)

element: Mg, Ca, Sr, Ba
reaction: MgSe + Al2Se3 = MgAl2Se4, CaSe + Al2Se3 = CaAl2Se4, SrSe + Al2Se3 = SrAl2Se4, BaSe + Al2Se3 = BaAl2Se4
reaction energy per formula unit formed (kJ/mol): 0, -16, -54, -86

* * *

Q2Se, Q = Li, K, Rb and Cs, space group Fm-3m (No. 225) (±0.7 kcal/mol per atom)

compound,a (Å),formation energy from the elements (kcal/mol)
Li2Se,5.940,-101
K2Se,7.610,-89
Rb2Se,7.951,-86
Cs2Se,8.310,-89

* * *

Nd2Se3 with selenides of the alkali metals (±3 kcal/mol)

element  reaction                    reaction energy per formula unit formed (kcal/mol)
Li       Li2Se + Nd2Se3 = 2 LiNdSe2  2
Na       Na2Se + Nd2Se3 = 2 NaNdSe2  -9
Rb       Rb2Se + Nd2Se3 = 2 RbNdSe2  -15